Median bond lengths in relaxed crystals (calculated, from a machine-learned potential)

bond	neighbours	average length, median (Å)	average length, middle 80% (Å)	crystals	example
Mn(II)–S	4	2.43	2.40–2.45	37	Cd2MnS3
Mn(II)–S	6	2.59	2.57–2.64	20	MnGa2S4

---

| bond | neighbours | average length, median (Å) | average length, middle 80% (Å) | crystals | example |
| --- | --- | --- | --- | --- | --- |
| Mo(V)–N | 4 | 1.89 | 1.87–1.92 | 7 | RbMoN2 |